## Crystal structures of PrRe2 (calculated, from a machine-learned potential, ±0.5 kcal/mol)

a) Fd-3m, 57.8 Å³ per formula unit, energy above the lowest 1.0 kcal/mol; a = 7.734 Å; origin choice 2
   Pr (0.375, 0.875, 0.375): 12 Re at 3.21 Å, 4 Pr at 3.35 Å
   Re (0.250, 0.750, 0.000): 6 Re at 2.73 Å, 6 Pr at 3.21 Å

b) P6_3/mmc, 57.6 Å³ per formula unit, energy above the lowest 0.0 kcal/mol; a = 5.464 Å, c = 8.907 Å
   Pr (0.667, 0.333, 0.938): 12 Re at 3.18–3.20 Å, 4 Pr at 3.34 Å
   Re (0.000, 0.000, 0.000): 6 Re at 2.75 Å, 6 Pr at 3.20 Å
   Re (0.170, 0.339, 0.750): 6 Re at 2.68–2.78 Å, 6 Pr at 3.18–3.20 Å


## Crystal structures of PrRe2O8 (±1.7 kcal/mol)

A) Cm, 177.5 Å³ per formula unit, energy above the lowest 0.0 kcal/mol
   Pr: 6 O at 2.29–2.42 Å
   Re: 4 to 5 O at 1.71–2.41 Å
   O: 1 to 2 Re at 1.71–2.41 Å, 0 to 1 Pr at 2.29–2.42 Å

B) P1, 177.6 Å³ per formula unit, energy above the lowest 0.0 kcal/mol
   Pr: 6 O at 2.29–2.42 Å
   Re: 4 to 5 O at 1.71–2.41 Å
   O: 1 to 2 Re at 1.71–2.41 Å, 0 to 1 Pr at 2.29–2.42 Å


## Crystal structures of PrSb (±0.3 kcal/mol)

1) Fm-3m, 63.6 Å³ per formula unit, relative energy 0.0 kcal/mol; a = 6.337 Å
   Pr (0.000, 0.500, 0.500): 6 Sb at 3.17 Å, 12 Pr at 4.48 Å
   Sb (0.000, 0.500, 0.000): 6 Pr at 3.17 Å
2) P4/mmm, 55.7 Å³ per formula unit, relative energy 11.7 kcal/mol; a = 4.061 Å, c = 3.376 Å
   Pr (0.500, 0.500, 0.000): 8 Sb at 3.33 Å, 6 Pr at 3.38–4.06 Å
   Sb (0.000, 0.000, 0.500): 8 Pr at 3.33 Å


## Crystal structures of PrSbO4 (±0.9 kcal/mol)

1) P2_1/c, 85.0 Å³ per formula unit, energy above the lowest 2.2 kcal/mol; a = 5.288 Å, b = 5.054 Å, c = 13.510 Å, β = 109.7 °
   Pr (0.844, 0.792, 0.835): 8 O at 2.34–3.25 Å
   Sb (0.580, 0.752, 0.570): 6 O at 1.92–2.04 Å
   O (0.748, 0.435, 0.531): 2 Sb at 1.99–2.04 Å, 2 Pr at 2.41–3.17 Å
   O (0.499, 0.603, 0.687): 1 Sb at 1.92 Å, 2 Pr at 2.34–2.41 Å
   O (0.356, 0.071, 0.554): 2 Sb at 1.97–2.02 Å, 1 Pr at 2.38 Å
   O (0.914, 0.881, 0.670): 1 Sb at 1.94 Å, 3 Pr at 2.43–3.25 Å

2) P2/c, 88.2 Å³ per formula unit, energy above the lowest 76.5 kcal/mol; a = 5.962 Å, b = 4.644 Å, c = 13.723 Å, β = 111.8 °
   Pr (0.399, 0.837, 0.366): 9 O at 2.32–3.10 Å
   Sb (0.915, 0.232, 0.403): 4 O at 1.95–2.37 Å
   O (0.201, 0.356, 0.327): 1 O at 1.50 Å, 1 Sb at 2.37 Å, 2 Pr at 2.49–2.65 Å
   O (0.460, 0.339, 0.401): 1 O at 1.50 Å, 3 Pr at 2.36–3.10 Å
   O (0.797, 0.991, 0.015): 2 Sb at 2.00–2.17 Å, 2 Pr at 2.44–2.62 Å
   O (0.247, 0.089, 0.687): 1 Sb at 1.95 Å, 2 Pr at 2.32–2.50 Å

3) P2_1/c, 78.7 Å³ per formula unit, energy above the lowest 0.0 kcal/mol; a = 7.629 Å, b = 5.497 Å, c = 7.637 Å, β = 100.7 °
   Pr (0.152, 0.729, 0.401): 8 O at 2.31–2.84 Å
   Sb (0.336, 0.232, 0.199): 6 O at 1.94–2.01 Å
   O (0.121, 0.023, 0.172): 1 Sb at 1.99 Å, 3 Pr at 2.34–2.54 Å
   O (0.333, 0.355, 0.446): 2 Sb at 1.99–2.01 Å, 1 Pr at 2.46 Å
   O (0.171, 0.002, 0.632): 1 Sb at 1.94 Å, 3 Pr at 2.31–2.84 Å
   O (0.559, 0.087, 0.704): 2 Sb at 1.96–2.01 Å, 1 Pr at 2.68 Å


## Crystal structures of PrSm3 (±7 meV/atom)

A) I4/mmm, 129.5 Å³ per formula unit, energy above the lowest 3 meV/atom; a = 5.066 Å, c = 10.090 Å
   Pr (0.000, 0.000, 0.000): 12 Sm at 3.57 Å, 4 Pr at 5.07 Å
   Sm (0.500, 0.000, 0.750): 4 Pr at 3.57 Å, 8 Sm at 3.57 Å
   Sm (0.500, 0.500, 0.000): 8 Sm at 3.57 Å, 4 Pr at 3.58 Å

B) P6_3/mmc, 131.2 Å³ per formula unit, energy above the lowest 0 meV/atom; a = 7.225 Å, c = 5.803 Å
   Pr (0.667, 0.333, 0.250): 12 Sm at 3.58–3.61 Å
   Sm (0.332, 0.166, 0.750): 8 Sm at 3.57–3.62 Å, 4 Pr at 3.58–3.61 Å

C) Pm-3m, 129.5 Å³ per formula unit, energy above the lowest 3 meV/atom; a = 5.059 Å
   Pr (0.000, 0.000, 0.000): 12 Sm at 3.58 Å, 6 Pr at 5.06 Å
   Sm (0.000, 0.500, 0.500): 8 Sm at 3.58 Å, 4 Pr at 3.58 Å


## Crystal structures of PrTiO3 (±0.8 kcal/mol)

A) R-3c, 59.8 Å³ per formula unit, relative energy 0.0 kcal/mol; a = 5.676 Å, c = 12.857 Å
   Pr (0.000, 0.000, 0.750): 12 O at 2.35–3.33 Å
   Ti (0.667, 0.333, 0.333): 6 O at 2.02 Å
   O (0.253, 0.920, 0.583): 2 Ti at 2.02 Å, 4 Pr at 2.35–3.33 Å

B) Pm-3m, 58.7 Å³ per formula unit, relative energy 8.7 kcal/mol; a = 3.887 Å
   Pr (0.500, 0.500, 0.500): 12 O at 2.75 Å
   Ti (0.000, 0.000, 0.000): 6 O at 1.94 Å
   O (0.500, 0.000, 0.000): 2 Ti at 1.94 Å, 4 Pr at 2.75 Å